# Relaxed crystal structures (computed, ±3 kJ/mol per atom)

### CsFeF3
Space group C2/c (No. 15), 60 atoms in the conventional cell
Cell: a = 6.094 Å, b = 10.637 Å, c = 14.774 Å, β = 90.50 °
Cs ×4 at 0.0000 0.0048 0.2500; neighbours 12 F at 3.06–3.13 Å
Cs ×8 at 0.5032 0.1681 0.0970; neighbours 12 F at 3.01–3.15 Å
Fe ×4 at 0.5000 0.5000 0.0000; neighbours 6 F at 2.03–2.17 Å
Fe ×8 at 0.5021 0.1635 0.6521; neighbours 6 F at 1.99–2.16 Å
F ×8 at 0.7602 0.4149 0.0805; neighbours 2 Fe at 1.99–2.17 Å, 4 Cs at 3.07–3.13 Å
F ×8 at 0.9974 0.1675 0.4223; neighbours 2 Fe at 2.11 Å, 4 Cs at 3.06–3.12 Å
F ×8 at 0.7387 0.4202 0.4245; neighbours 2 Fe at 2.03–2.14 Å, 4 Cs at 3.07–3.15 Å
F ×8 at 0.7858 0.2662 0.2552; neighbours 2 Fe at 2.02–2.16 Å, 4 Cs at 3.01–3.08 Å
F ×4 at 0.5000 0.0188 0.7500; neighbours 2 Fe at 2.11 Å, 4 Cs at 3.01–3.06 Å
Volume 79.8 Å³ per formula unit, formation energy -1315 kJ/mol

### LiFe2OF3
Space group Pnma (No. 62), 28 atoms in the conventional cell
Cell: a = 6.103 Å, b = 6.053 Å, c = 8.660 Å
Li ×4 at 0.4706 0.2500 0.1095; neighbours 3 F at 1.94–2.01 Å, 1 O at 1.97 Å
Fe ×4 at 0.0000 0.0000 0.0000; neighbours 2 O at 1.95 Å, 4 F at 2.20 Å
Fe ×4 at 0.7491 0.2500 0.7369; neighbours 1 O at 1.94 Å, 5 F at 2.04–2.16 Å
O ×4 at 0.2012 0.2500 0.9841; neighbours 3 Fe at 1.94–1.95 Å, 1 Li at 1.97 Å
F ×4 at 0.7371 0.2500 0.9723; neighbours 1 Li at 2.01 Å, 3 Fe at 2.04–2.22 Å
F ×8 at 0.4951 0.4982 0.7546; neighbours 1 Li at 1.94 Å, 3 Fe at 2.13–2.20 Å
Volume 80.0 Å³ per formula unit, formation energy -1547 kJ/mol

---

# Relaxed crystal structures (±0.05 eV/atom)

Li4Co3Cu3V2O16
Space group Cm (No. 8), 56 atoms in the conventional cell
Cell: a = 9.892 Å, b = 5.691 Å, c = 9.188 Å, β = 91.28 °
Li ×2 at 0.8333 0.5000 0.8973
Li ×2 at 0.5036 0.5000 0.9940
Li ×2 at 0.5048 0.5000 0.4938
Li ×2 at 0.6638 0.0000 0.3999
V ×2 at 0.8349 0.5000 0.5030
V ×2 at 0.6661 0.0000 0.0007
Co ×2 at 0.6724 0.5000 0.2171
Co ×4 at 0.5874 0.2435 0.7157
Cu ×4 at 0.9140 0.7433 0.2168
Cu ×2 at 0.8297 0.0000 0.7171
O ×4 at 0.9179 0.7377 0.5879
O ×2 at 0.9766 0.5000 0.3522
O ×2 at 0.8280 0.5000 0.1093
O ×2 at 0.5046 0.5000 0.3042
O ×2 at 0.5052 0.5000 0.8045
O ×4 at 0.7515 0.7133 0.3435
O ×2 at 0.8273 0.0000 0.0785
O ×2 at 0.6724 0.5000 0.5999
O ×4 at 0.7326 0.2253 0.8419
O ×2 at 0.6624 0.0000 0.6107
O ×4 at 0.5918 0.2441 0.0903
O ×2 at 0.5208 0.0000 0.8342
Volume 258.5 Å³ per formula unit, formation energy -1.561 eV/atom

TiCd3
Space group P6_3/mmc (No. 194), 8 atoms in the conventional cell
Cell: a = 6.103 Å, c = 4.759 Å
Ti ×2 at 0.6667 0.3333 0.2500
Cd ×6 at 0.3373 0.1687 0.7500
Volume 76.7 Å³ per formula unit, formation energy -0.021 eV/atom

Pr2HgPb
Space group Fm-3m (No. 225), 16 atoms in the conventional cell
Cell: a = 7.655 Å
Pr ×8 at 0.7500 0.2500 0.7500
Hg ×4 at 0.5000 0.0000 0.0000
Pb ×4 at 0.0000 0.0000 0.0000
Volume 112.1 Å³ per formula unit, formation energy -0.694 eV/atom

Ba4Fe4O11
Space group P1 (No. 1), 57 atoms in the conventional cell
Cell: a = 5.657 Å, b = 5.683 Å, c = 27.836 Å, α = 89.48 °, β = 89.88 °, γ = 60.16 °
Ba ×1 at 0.3315 0.3238 0.7967
Ba ×1 at 0.3301 0.3355 0.2895
Ba ×1 at 0.3353 0.3367 0.9522
Ba ×1 at 0.0013 0.0097 0.3744
Ba ×1 at 0.9984 0.0036 0.1261
Ba ×1 at 0.9960 0.0052 0.6273
Ba ×1 at 0.3275 0.3346 0.4584
Ba ×1 at 0.9973 0.9979 0.8740
Ba ×1 at 0.6728 0.6603 0.0451
Ba ×1 at 0.6678 0.6625 0.5419
Ba ×1 at 0.6657 0.6698 0.2032
Ba ×1 at 0.6708 0.6500 0.7103
Fe ×1 at 0.3574 0.2850 0.0806
Fe ×1 at 0.3196 0.3608 0.5745
Fe ×1 at 0.3336 0.3338 0.1732
Fe ×1 at 0.9833 0.0414 0.9942
Fe ×1 at 0.9979 0.9975 0.2460
Fe ×1 at 0.9895 0.0102 0.5026
Fe ×1 at 0.3225 0.3494 0.6759
Fe ×1 at 0.9983 0.9873 0.7527
Fe ×1 at 0.6766 0.6833 0.3248
Fe ×1 at 0.6616 0.6537 0.8281
Fe ×1 at 0.6599 0.6850 0.9231
Fe ×1 at 0.6753 0.6861 0.4247
O ×1 at 0.1594 0.6706 0.7120
O ×1 at 0.1672 0.6749 0.2071
O ×1 at 0.1691 0.6772 0.5393
O ×1 at 0.0431 0.4756 0.1164
O ×1 at 0.0514 0.4525 0.6273
O ×1 at 0.1755 0.1622 0.5406
O ×1 at 0.1739 0.1600 0.0400
O ×1 at 0.1875 0.1518 0.7048
O ×1 at 0.1620 0.1768 0.2117
O ×1 at 0.4898 0.4580 0.6286
O ×1 at 0.4746 0.4811 0.1154
O ×1 at 0.5011 0.9987 0.1265
O ×1 at 0.6558 0.1507 0.7055
O ×1 at 0.6687 0.1812 0.2084
O ×1 at 0.6561 0.1706 0.0398
O ×1 at 0.6701 0.1574 0.5448
O ×1 at 0.3407 0.8284 0.7924
O ×1 at 0.3468 0.8213 0.2959
O ×1 at 0.3462 0.8231 0.4539
O ×1 at 0.3472 0.8201 0.9620
O ×1 at 0.5124 0.9508 0.3747
O ×1 at 0.5075 0.9786 0.8832
O ×1 at 0.8423 0.8466 0.2907
O ×1 at 0.8221 0.8226 0.7936
O ×1 at 0.8349 0.8520 0.4594
O ×1 at 0.8667 0.8173 0.9650
O ×1 at 0.5068 0.5172 0.8702
O ×1 at 0.9435 0.5188 0.3761
O ×1 at 0.9464 0.5289 0.8755
O ×1 at 0.8130 0.3565 0.2972
O ×1 at 0.8155 0.3556 0.4569
O ×1 at 0.8386 0.3167 0.7884
O ×1 at 0.8261 0.3503 0.9558
Volume 258.8 Å³ per formula unit, formation energy -2.300 eV/atom

Y2Co3Ge5
Space group C2/c (No. 15), 40 atoms in the conventional cell
Cell: a = 10.999 Å, b = 11.712 Å, c = 5.693 Å, β = 119.19 °
Y ×8 at 0.2672 0.8613 0.2674
Co ×8 at 0.5984 0.1398 0.1218
Co ×4 at 0.5000 0.4959 0.2500
Ge ×8 at 0.8309 0.0936 0.3262
Ge ×4 at 0.5000 0.2851 0.2500
Ge ×4 at 0.5000 0.9904 0.2500
Ge ×4 at 0.5000 0.7291 0.2500
Volume 160.1 Å³ per formula unit, formation energy -0.646 eV/atom

Pb3NO6
Space group P2_1 (No. 4), 40 atoms in the conventional cell
Cell: a = 8.521 Å, b = 5.630 Å, c = 14.615 Å, β = 105.33 °
Pb ×2 at 0.9731 0.3987 0.3294
Pb ×2 at 0.8033 0.9046 0.1578
Pb ×2 at 0.1092 0.3683 0.1113
Pb ×2 at 0.2462 0.9090 0.2539
Pb ×2 at 0.5416 0.4429 0.1901
Pb ×2 at 0.6874 0.9142 0.3755
N ×2 at 0.6976 0.4061 0.9780
N ×2 at 0.2818 0.9673 0.4651
O ×2 at 0.7865 0.6767 0.2804
O ×2 at 0.7286 0.1737 0.2626
O ×2 at 0.0704 0.6361 0.2129
O ×2 at 0.0257 0.1268 0.2128
O ×2 at 0.7637 0.3906 0.0653
O ×2 at 0.1804 0.8554 0.3976
O ×2 at 0.3322 0.2348 0.2202
O ×2 at 0.4645 0.7363 0.2916
O ×2 at 0.7783 0.3298 0.9218
O ×2 at 0.3849 0.0963 0.4450
O ×2 at 0.5615 0.4925 0.9476
O ×2 at 0.2681 0.9443 0.5467
Volume 169.0 Å³ per formula unit, formation energy -0.807 eV/atom

BaNi4O8
Space group R-3m (No. 166), 39 atoms in the conventional cell
Cell: a = 5.672 Å, c = 18.927 Å
Ba ×3 at 0.3333 0.6667 0.1667
Ni ×9 at 0.5000 0.5000 0.0000
Ni ×3 at 0.6667 0.3333 0.3333
O ×6 at 0.0000 0.0000 0.2823
O ×18 at 0.4911 0.5089 0.2813
Volume 175.8 Å³ per formula unit, formation energy -1.321 eV/atom

Ru2GaSn
Space group Fm-3m (No. 225), 16 atoms in the conventional cell
Cell: a = 6.185 Å
Ga ×4 at 0.0000 0.5000 0.0000
Sn ×4 at 0.0000 0.0000 0.0000
Ru ×8 at 0.7500 0.7500 0.2500
Volume 59.2 Å³ per formula unit, formation energy -0.273 eV/atom